# Solid-state reactions, energies at 0 K (computed)

BeCl2 + CaS → BeS + CaCl2   −20 ± 3 kcal/mol
6 KBr + Be3N2 → 2 K3N + 3 BeBr2   533 ± 13 kcal/mol
3 Cs2O + La2S3 → 3 Cs2S + La2O3   −157 ± 7 kcal/mol
Na2O + CaI2 → 2 NaI + CaO   −63 ± 2 kcal/mol
2 Lu2O3 + 3 ZrS2 → 2 Lu2S3 + 3 ZrO2   −50 ± 10 kcal/mol
SrSe + ZnCl2 → SrCl2 + ZnSe   −33 ± 3 kcal/mol

* * *

2 RbI + Ag2Se = Rb2Se + 2 AgI   53 ± 5 kcal/mol
MgI2 + CaTe = MgTe + CaI2   -3 ± 3 kcal/mol
3 K2Se + 2 LuI3 = 6 KI + Lu2Se3   -183 ± 12 kcal/mol